# Crystal structure (computed, ±0.03 eV/atom)

### ScCoTe
Space group F-43m (No. 216), 12 atoms in the conventional cell
Cell: a = 6.012 Å
Sc ×4 at 0.0000 0.5000 0.5000
Co ×4 at 0.2500 0.2500 0.7500
Te ×4 at 0.5000 0.5000 0.5000
Volume 54.3 Å³ per formula unit, formation energy -0.858 eV/atom
Same arrangement of atoms: CrMnRe, TaRhGe, ZrPtGe, HfPtPb

* * *

# Crystal structure (±0.7 kcal/mol per atom)

Na14Mg5Sn3Si6S6O48
Space group P1 (No. 1), 246 atoms in the conventional cell
Cell: a = 8.890 Å, b = 15.506 Å, c = 21.626 Å, α = 90.39 °, β = 90.09 °, γ = 90.02 °
Na: neighbours 5 to 8 O at 2.18–3.05 Å
Mg: neighbours 5 to 6 O at 1.88–2.48 Å
Si: neighbours 4 O at 1.57–1.72 Å
Sn: neighbours 6 O at 1.92–2.57 Å
S: neighbours 4 O at 1.44–1.51 Å
O: neighbours 0 to 1 Si at 1.57–1.72 Å, 0 to 1 Mg at 1.88–2.48 Å, 0 to 3 Na at 2.18–3.05 Å, 0 to 1 S at 1.44–1.51 Å, 0 to 1 Sn at 1.92–2.57 Å
Volume 993.7 Å³ per formula unit, formation energy -4437 kcal/mol